# Relaxed crystal structures (calculated, from a machine-learned potential, ±0.05 eV per atom)

### IrGa
Space group Pm-3m (No. 221), 2 atoms in the conventional cell
Cell: a = 3.017 Å
Ga ×1 at 0.5000 0.5000 0.5000; neighbours 8 Ir at 2.61 Å, 6 Ga at 3.02 Å
Ir ×1 at 0.0000 0.0000 0.0000; neighbours 8 Ga at 2.61 Å, 6 Ir at 3.02 Å
Volume 27.5 Å³ per formula unit, formation energy -0.93 eV per formula unit

### Ir2Ga9
Space group P2_1/c (No. 14), 22 atoms in the conventional cell
Cell: a = 6.385 Å, b = 6.364 Å, c = 8.811 Å, β = 93.92 °
Ga ×2 at 0.5000 0.5000 0.5000; neighbours 2 Ir at 2.44 Å, 8 Ga at 2.74–2.88 Å
Ga ×4 at 0.1016 0.4866 0.2307; neighbours 2 Ir at 2.53–2.56 Å, 7 Ga at 2.68–3.02 Å
Ga ×4 at 0.3985 0.7821 0.2724; neighbours 2 Ir at 2.54 Å, 6 Ga at 2.68–2.92 Å
Ga ×4 at 0.1074 0.6977 0.5028; neighbours 2 Ir at 2.63 Å, 10 Ga at 2.75–3.02 Å
Ga ×4 at 0.2926 0.0999 0.4590; neighbours 2 Ir at 2.57 Å, 7 Ga at 2.72–3.01 Å
Ir ×4 at 0.2384 0.1259 0.1681; neighbours 9 Ga at 2.44–2.63 Å
Volume 178.6 Å³ per formula unit, formation energy -3.97 eV per formula unit

---

# Relaxed crystal structures (±5 kJ/mol per atom)

### IrGa2
Space group Cmcm (No. 63), 36 atoms in the conventional cell
Cell: a = 3.878 Å, b = 12.962 Å, c = 10.849 Å
Ga ×8 at 0.0000 0.4421 0.6056; neighbours 4 Ir at 2.58–2.75 Å, 5 Ga at 2.67–2.80 Å
Ga ×8 at 0.5000 0.3214 0.5180; neighbours 4 Ir at 2.52–2.61 Å, 5 Ga at 2.67–3.00 Å
Ga ×4 at 0.0000 0.2347 0.7500; neighbours 6 Ir at 2.46–2.67 Å, 3 Ga at 2.51–3.00 Å
Ga ×4 at 0.0000 0.0411 0.7500; neighbours 5 Ir at 2.45–2.71 Å, 5 Ga at 2.51–2.80 Å
Ir ×8 at 0.5000 0.1406 0.6231; neighbours 9 Ga at 2.52–2.71 Å, 2 Ir at 2.75–3.07 Å
Ir ×4 at 0.0000 0.1481 0.2500; neighbours 9 Ga at 2.45–2.75 Å, 2 Ir at 3.07 Å
Volume 45.4 Å³ per formula unit, formation energy -147 kJ/mol

### LiIrGa
Space group P6_3/mmc (No. 194), 6 atoms in the conventional cell
Cell: a = 4.042 Å, c = 5.381 Å
Li ×2 at 0.3333 0.6667 0.7500; neighbours 5 Ga at 2.33–2.69 Å, 6 Ir at 2.69 Å
Ga ×2 at 0.3333 0.6667 0.2500; neighbours 5 Li at 2.33–2.69 Å, 6 Ir at 2.69 Å
Ir ×2 at 0.0000 0.0000 0.0000; neighbours 2 Ir at 2.69 Å, 6 Ga at 2.69 Å, 6 Li at 2.69 Å
Volume 38.1 Å³ per formula unit, formation energy -115 kJ/mol

### Li2IrGa
Space group F-43m (No. 216), 16 atoms in the conventional cell
Cell: a = 5.931 Å
Li ×4 at 0.2500 0.7500 0.2500; neighbours 4 Li at 2.57 Å, 4 Ga at 2.57 Å, 6 Ir at 2.97 Å
Li ×4 at 0.0000 0.0000 0.0000; neighbours 4 Li at 2.57 Å, 4 Ir at 2.57 Å, 6 Ga at 2.97 Å
Ga ×4 at 0.5000 0.5000 0.5000; neighbours 10 Li at 2.57–2.97 Å, 4 Ir at 2.57 Å
Ir ×4 at 0.7500 0.2500 0.7500; neighbours 10 Li at 2.57–2.97 Å, 4 Ga at 2.57 Å
Volume 52.2 Å³ per formula unit, formation energy -134 kJ/mol

### Li2IrGa
Space group Fm-3m (No. 225), 16 atoms in the conventional cell
Cell: a = 5.821 Å
Li ×8 at 0.2500 0.2500 0.7500; neighbours 4 Ga at 2.52 Å, 4 Ir at 2.52 Å, 6 Li at 2.91 Å
Ga ×4 at 0.5000 0.0000 0.0000; neighbours 8 Li at 2.52 Å, 6 Ir at 2.91 Å
Ir ×4 at 0.0000 0.0000 0.0000; neighbours 8 Li at 2.52 Å, 6 Ga at 2.91 Å
Volume 49.3 Å³ per formula unit, formation energy -47 kJ/mol

### LiIr2Ga
Space group Fm-3m (No. 225), 16 atoms in the conventional cell
Cell: a = 5.892 Å
Li ×4 at 0.0000 0.0000 0.0000; neighbours 8 Ir at 2.55 Å, 6 Ga at 2.95 Å
Ga ×4 at 0.0000 0.5000 0.0000; neighbours 8 Ir at 2.55 Å, 6 Li at 2.95 Å
Ir ×8 at 0.7500 0.2500 0.2500; neighbours 4 Ga at 2.55 Å, 4 Li at 2.55 Å, 6 Ir at 2.95 Å
Volume 51.1 Å³ per formula unit, formation energy -110 kJ/mol

### Lu3Ir3Ga8
Space group Immm (No. 71), 28 atoms in the conventional cell
Cell: a = 4.118 Å, b = 9.642 Å, c = 12.171 Å
Lu ×2 at 0.0000 0.5000 0.0000; neighbours 12 Ga at 3.14–3.18 Å, 4 Ir at 3.37 Å, 4 Lu at 4.03–4.12 Å
Lu ×4 at 0.0000 0.5000 0.6685; neighbours 4 Ir at 2.91–2.98 Å, 12 Ga at 2.97–3.74 Å, 4 Lu at 4.03–4.12 Å
Ga ×8 at 0.0000 0.7854 0.8766; neighbours 3 Ir at 2.55 Å, 4 Ga at 2.62–3.00 Å, 4 Lu at 2.97–3.74 Å
Ga ×8 at 0.5000 0.3710 0.1712; neighbours 4 Ga at 2.49–2.63 Å, 1 Ir at 2.52 Å, 5 Lu at 3.10–3.58 Å
Ir ×2 at 0.5000 0.5000 0.5000; neighbours 4 Ga at 2.56 Å, 4 Lu at 2.91 Å, 4 Ir at 2.98 Å
Ir ×4 at 0.5000 0.2235 0.0000; neighbours 6 Ga at 2.52–2.55 Å, 4 Lu at 2.98–3.37 Å, 2 Ir at 2.98 Å
Volume 241.6 Å³ per formula unit, formation energy -942 kJ/mol

### IrRhGa2
Space group Fm-3m (No. 225), 16 atoms in the conventional cell
Cell: a = 6.010 Å
Ga ×8 at 0.7500 0.7500 0.2500; neighbours 4 Rh at 2.60 Å, 4 Ir at 2.60 Å, 6 Ga at 3.01 Å
Ir ×4 at 0.5000 0.5000 0.5000; neighbours 8 Ga at 2.60 Å, 6 Rh at 3.01 Å
Rh ×4 at 0.5000 0.5000 0.0000; neighbours 8 Ga at 2.60 Å, 6 Ir at 3.01 Å
Volume 54.3 Å³ per formula unit, formation energy -243 kJ/mol

### RuIrGa2
Space group Fm-3m (No. 225), 16 atoms in the conventional cell
Cell: a = 6.003 Å
Ga ×8 at 0.7500 0.7500 0.7500; neighbours 4 Ir at 2.60 Å, 4 Ru at 2.60 Å, 6 Ga at 3.00 Å
Ir ×4 at 0.5000 0.5000 0.5000; neighbours 8 Ga at 2.60 Å, 6 Ru at 3.00 Å
Ru ×4 at 0.0000 0.0000 0.0000; neighbours 8 Ga at 2.60 Å, 6 Ir at 3.00 Å
Volume 54.1 Å³ per formula unit, formation energy -186 kJ/mol